# Relaxed crystal structure (calculated, from a machine-learned potential, ±5 kJ/mol per atom)

### NbC
Space group P6_3/mmc (No. 194), 4 atoms in the conventional cell
Cell: a = 3.098 Å, c = 5.607 Å
Nb ×2; neighbours 6 C at 2.27 Å, 8 Nb at 2.80–3.10 Å
C ×2; neighbours 6 Nb at 2.27 Å
Volume 23.3 Å³ per formula unit, formation energy −51 kJ/mol
Same arrangement of atoms: VN, TmTe